# GRh2Ga, G = Sc, Cr, Mn, Co, Cu and Zn, space group Fm-3m (No. 225) (computed, from a machine-learned potential, ±0.05 eV/atom)

ScRh2Ga: a 6.161 Å; volume per formula unit 58.5 Å³; G–Rh distance 2.67 Å; energy of formation -1.045 eV/atom. CrRh2Ga: a 5.995 Å; volume per formula unit 53.9 Å³; G–Rh distance 2.60 Å; energy of formation -0.446 eV/atom. MnRh2Ga: a 6.013 Å; volume per formula unit 54.3 Å³; G–Rh distance 2.60 Å; energy of formation -0.646 eV/atom. CoRh2Ga: a 5.937 Å; volume per formula unit 52.3 Å³; G–Rh distance 2.57 Å; energy of formation -0.372 eV/atom. CuRh2Ga: a 5.923 Å; volume per formula unit 52.0 Å³; G–Rh distance 2.56 Å; energy of formation -0.419 eV/atom. ZnRh2Ga: a 5.964 Å; volume per formula unit 53.0 Å³; G–Rh distance 2.58 Å; energy of formation -0.703 eV/atom.